## Relaxed crystal structure (computed, ±5 kJ/mol per atom)

Mg3Co2Ga7
Space group C2/c (No. 15), 48 atoms in the conventional cell
Cell: a = 9.008 Å, b = 9.380 Å, c = 9.349 Å, β = 93.36 °
Mg ×8; neighbours 2 Co at 2.62–2.70 Å, 8 Ga at 2.82–3.17 Å, 2 Mg at 3.32–3.41 Å
Mg ×4; neighbours 2 Co at 2.68 Å, 8 Ga at 2.79–3.09 Å, 4 Mg at 3.32–3.41 Å
Ga ×4; neighbours 2 Co at 2.37 Å, 6 Ga at 2.69–2.88 Å
Ga ×8; neighbours 2 Co at 2.45 Å, 5 Ga at 2.70–2.93 Å, 4 Mg at 2.92–3.09 Å
Ga ×8; neighbours 1 Co at 2.43 Å, 4 Ga at 2.53–2.79 Å, 4 Mg at 2.79–2.99 Å
Ga ×8; neighbours 2 Co at 2.46–2.50 Å, 5 Ga at 2.62–2.93 Å, 4 Mg at 2.82–3.17 Å
Co ×8; neighbours 6 Ga at 2.37–2.50 Å, 3 Mg at 2.62–2.70 Å, 1 Co at 2.75 Å
Volume 197.1 Å³ per formula unit, formation energy -297 kJ/mol

* * *

## Relaxed crystal structures (±1.2 kcal/mol per atom)

### Mg14CoGa
Space group P-6m2 (No. 187), 16 atoms in the conventional cell
Cell: a = 6.221 Å, c = 9.923 Å
Mg ×3 at 0.6640 0.8320 0.0000; neighbours 10 Mg at 3.02–3.13 Å, 2 Co at 3.11 Å
Mg ×3 at 0.6677 0.8338 0.5000; neighbours 10 Mg at 3.05–3.14 Å, 2 Ga at 3.11 Å
Mg ×6 at 0.8274 0.1726 0.2421; neighbours 1 Co at 2.96 Å, 10 Mg at 3.00–3.22 Å, 1 Ga at 3.09 Å
Mg ×2 at 0.3333 0.6667 0.2519; neighbours 12 Mg at 3.05–3.11 Å
Ga ×1 at 0.6667 0.3333 0.5000; neighbours 12 Mg at 3.09–3.11 Å
Co ×1 at 0.6667 0.3333 0.0000; neighbours 12 Mg at 2.96–3.11 Å
Volume 332.5 Å³ per formula unit, formation energy 15 kcal/mol

### Mg6CoGa
Space group Amm2 (No. 38), 16 atoms in the conventional cell
Cell: a = 4.790 Å, b = 6.091 Å, c = 10.419 Å
Mg ×4 at 0.5000 0.2549 0.0883; neighbours 2 Co at 2.95–3.08 Å, 2 Ga at 2.96 Å, 8 Mg at 2.97–3.11 Å
Mg ×2 at 0.5000 0.5000 0.8354; neighbours 10 Mg at 2.98–3.03 Å, 2 Co at 3.05 Å
Mg ×4 at 0.0000 0.2364 0.9085; neighbours 2 Ga at 2.85–3.19 Å, 8 Mg at 2.88–3.21 Å, 2 Co at 2.90 Å
Mg ×2 at 0.0000 0.5000 0.6656; neighbours 10 Mg at 2.97–3.04 Å, 2 Ga at 3.05 Å
Ga ×2 at 0.0000 0.5000 0.1728; neighbours 10 Mg at 2.85–3.19 Å, 2 Co at 2.92 Å
Co ×2 at 0.5000 0.5000 0.3325; neighbours 10 Mg at 2.90–3.08 Å, 2 Ga at 2.92 Å
Volume 152.0 Å³ per formula unit, formation energy 12 kcal/mol

### Mn2CoGa
Space group F-43m (No. 216), 16 atoms in the conventional cell
Cell: a = 5.791 Å
Mn ×4 at 0.0000 0.0000 0.0000; neighbours 4 Ga at 2.51 Å, 4 Mn at 2.51 Å, 6 Co at 2.90 Å
Mn ×4 at 0.2500 0.7500 0.7500; neighbours 4 Co at 2.51 Å, 4 Mn at 2.51 Å, 6 Ga at 2.90 Å
Ga ×4 at 0.2500 0.2500 0.7500; neighbours 10 Mn at 2.51–2.90 Å, 4 Co at 2.51 Å
Co ×4 at 0.0000 0.0000 0.5000; neighbours 10 Mn at 2.51–2.90 Å, 4 Ga at 2.51 Å
Volume 48.6 Å³ per formula unit, formation energy -18 kcal/mol

### MnCo2Ga
Space group Fm-3m (No. 225), 16 atoms in the conventional cell
Cell: a = 5.726 Å
Mn ×4 at 0.5000 0.0000 0.5000; neighbours 8 Co at 2.48 Å, 6 Ga at 2.86 Å
Ga ×4 at 0.5000 0.5000 0.5000; neighbours 8 Co at 2.48 Å, 6 Mn at 2.86 Å
Co ×8 at 0.2500 0.7500 0.7500; neighbours 4 Ga at 2.48 Å, 4 Mn at 2.48 Å, 6 Co at 2.86 Å
Volume 46.9 Å³ per formula unit, formation energy -26 kcal/mol

### CoGaMo6O40
Space group P-1 (No. 2), 48 atoms in the conventional cell
Cell: a = 7.032 Å, b = 10.132 Å, c = 11.452 Å, α = 73.37 °, β = 77.97 °, γ = 80.30 °
Ga ×1 at 0.5000 0.5000 0.0000; neighbours 2 O at 1.75 Å
Co ×1 at 0.0000 0.0000 0.5000; neighbours 6 O at 1.74–1.88 Å
Mo ×2 at 0.3200 0.1067 0.6553; neighbours 5 O at 1.69–2.25 Å
Mo ×2 at 0.1536 0.7830 0.7672; neighbours 5 O at 1.69–2.18 Å
Mo ×2 at 0.8824 0.6784 0.5953; neighbours 6 O at 1.69–2.32 Å
O ×2 at 0.2163 0.0930 0.4869; neighbours 1 Co at 1.88 Å, 2 Mo at 2.25–2.28 Å
O ×2 at 0.1197 0.2489 0.5832; neighbours 2 Mo at 1.97 Å
O ×2 at 0.5455 0.1529 0.5909; neighbours 1 Mo at 1.69 Å
O ×2 at 0.2685 0.1379 0.7969; neighbours 1 Mo at 1.69 Å
O ×2 at 0.9210 0.0249 0.6475; neighbours 1 Co at 1.74 Å
O ×2 at 0.3368 0.9107 0.6943; neighbours 2 Mo at 1.88–1.89 Å
O ×2 at 0.2776 0.6186 0.8041; neighbours 1 Mo at 1.72 Å
O ×2 at 0.0555 0.8274 0.9001; neighbours 1 Mo at 1.69 Å
O ×2 at 0.1145 0.8247 0.5759; neighbours 1 Co at 1.87 Å, 2 Mo at 2.18–2.32 Å
O ×2 at 0.9066 0.7471 0.7360; neighbours 2 Mo at 1.96–1.98 Å
O ×2 at 0.6677 0.6116 0.6529; neighbours 1 Mo at 1.69 Å
O ×2 at 0.0588 0.5421 0.5997; neighbours 1 Mo at 1.69 Å
O ×2 at 0.1994 0.4090 0.9959; neighbours 1 O at 1.27 Å
O ×2 at 0.1453 0.6041 0.1361; neighbours 1 O at 1.21 Å
O ×2 at 0.5186 0.3322 0.0993; neighbours 1 Ga at 1.75 Å
O ×2 at 0.4399 0.3549 0.8630; neighbours 1 O at 1.26 Å
O ×2 at 0.8619 0.3054 0.8134; neighbours 1 O at 1.21 Å
O ×2 at 0.7350 0.6577 0.0856; neighbours 2 O at 1.26 Å
O ×2 at 0.3176 0.9599 0.0868; neighbours 1 O at 1.20 Å
O ×2 at 0.6272 0.9385 0.9027; neighbours 1 O at 1.20 Å
Volume 759.5 Å³ per formula unit, formation energy -810 kcal/mol

### CoGaN2
Space group Pna2_1 (No. 33), 16 atoms in the conventional cell
Cell: a = 5.464 Å, b = 6.330 Å, c = 5.127 Å
Ga ×4 at 0.5855 0.8754 0.0044; neighbours 4 N at 1.94–1.95 Å
Co ×4 at 0.5806 0.3749 0.0031; neighbours 4 N at 1.92 Å
N ×4 at 0.5866 0.8737 0.3854; neighbours 2 Co at 1.92 Å, 2 Ga at 1.94 Å
N ×4 at 0.5809 0.3755 0.3772; neighbours 2 Co at 1.92 Å, 2 Ga at 1.94 Å
Volume 44.3 Å³ per formula unit, formation energy 3 kcal/mol

### CoGa2P3NO14
Space group P-1 (No. 2), 42 atoms in the conventional cell
Cell: a = 8.162 Å, b = 8.261 Å, c = 8.842 Å, α = 74.39 °, β = 74.54 °, γ = 78.73 °
Ga ×2 at 0.2719 0.1164 0.4346; neighbours 5 O at 1.82–2.28 Å
Ga ×2 at 0.8738 0.7225 0.0662; neighbours 5 O at 1.81–2.34 Å
Co ×2 at 0.2450 0.7685 0.2356; neighbours 6 O at 1.63–2.01 Å
P ×2 at 0.0067 0.9921 0.7521; neighbours 4 O at 1.51–1.57 Å
P ×2 at 0.1486 0.4354 0.1969; neighbours 4 O at 1.52–1.55 Å
P ×2 at 0.5587 0.8391 0.3190; neighbours 4 O at 1.52–1.55 Å
N ×2 at 0.6314 0.3640 0.2417
O ×2 at 0.1548 0.9705 0.6120; neighbours 1 P at 1.51 Å, 1 Ga at 1.86 Å
O ×2 at 0.0212 0.8452 0.8943; neighbours 1 P at 1.51 Å, 1 Ga at 1.86 Å
O ×2 at 0.2698 0.5435 0.2217; neighbours 1 P at 1.55 Å, 1 Co at 1.86 Å
O ×2 at 0.4320 0.7169 0.3298; neighbours 1 P at 1.55 Å, 1 Co at 1.85 Å
O ×2 at 0.1718 0.9789 0.2933; neighbours 1 P at 1.57 Å, 1 Co at 1.88 Å, 1 Ga at 2.28 Å
O ×2 at 0.0160 0.8311 0.2062; neighbours 1 P at 1.57 Å, 1 Co at 1.91 Å, 1 Ga at 2.34 Å
O ×2 at 0.3445 0.8407 0.0508; neighbours 1 Co at 1.63 Å
O ×2 at 0.1595 0.6311 0.4593; neighbours 1 Co at 2.01 Å
O ×2 at 0.1219 0.2877 0.3464; neighbours 1 P at 1.54 Å, 1 Ga at 1.83 Å
O ×2 at 0.6911 0.8552 0.1582; neighbours 1 P at 1.53 Å, 1 Ga at 1.81 Å
O ×2 at 0.3552 0.2381 0.5406; neighbours 1 P at 1.52 Å, 1 Ga at 1.86 Å
O ×2 at 0.7649 0.6328 0.9527; neighbours 1 P at 1.52 Å, 1 Ga at 1.87 Å
O ×2 at 0.4713 0.0196 0.3241; neighbours 1 P at 1.53 Å, 1 Ga at 1.82 Å
O ×2 at 0.9709 0.5303 0.1850; neighbours 1 P at 1.52 Å, 1 Ga at 1.82 Å
Volume 274.2 Å³ per formula unit, formation energy -730 kcal/mol

### Nb2Co3Ga
Space group P6_3/mmc (No. 194), 12 atoms in the conventional cell
Cell: a = 4.891 Å, c = 7.679 Å
Nb ×4 at 0.6667 0.3333 0.4397; neighbours 9 Co at 2.75–2.85 Å, 3 Ga at 2.86 Å, 4 Nb at 2.91–2.97 Å
Ga ×2 at 0.0000 0.0000 0.5000; neighbours 6 Co at 2.41 Å, 6 Nb at 2.86 Å
Co ×6 at 0.1719 0.3438 0.2500; neighbours 4 Co at 2.37–2.52 Å, 2 Ga at 2.41 Å, 6 Nb at 2.75–2.85 Å
Volume 79.6 Å³ per formula unit, formation energy -43 kcal/mol